# Crystal structure (computed, machine-learned potential, ±0.05 eV/atom)

AgH
Space group P6_3mc (No. 186), 4 atoms in the conventional cell
Cell: a = 3.152 Å, c = 5.118 Å
Ag ×2 at 0.3333 0.6667 0.9985
H ×2 at 0.3333 0.6667 0.3765
Volume 22.0 Å³ per formula unit, formation energy 0.233 eV/atom
Same arrangement of atoms: CdS, PbC, MgTe, CoO